Crystal structures (computed, ±0.05 eV per atom)

K2UF6
Space group C2/c (No. 15), 36 atoms in the conventional cell
Cell: a = 7.176 Å, b = 12.446 Å, c = 7.110 Å, β = 107.63 °
K ×4 at 0.0000 0.9103 0.7500
K ×4 at 0.5000 0.7394 0.7500
U ×4 at 0.0000 0.5810 0.7500
F ×8 at 0.3210 0.5723 0.8669
F ×8 at 0.8912 0.7241 0.8685
F ×8 at 0.9064 0.5721 0.3926
Volume 151.3 Å³ per formula unit, formation energy -32.74 eV per formula unit

---

Cs2TaS6
Space group C2/m (No. 12), 18 atoms in the conventional cell
Cell: a = 13.881 Å, b = 6.911 Å, c = 5.154 Å, β = 99.63 °
Cs ×4 at 0.3235 0.0000 0.2601
Ta ×2 at 0.5000 0.5000 0.5000
S ×8 at 0.4497 0.7343 0.8307
S ×4 at 0.1617 0.0000 0.6872
Volume 243.8 Å³ per formula unit, formation energy -8.18 eV per formula unit

---

Ti2TcPt
Space group Fm-3m (No. 225), 16 atoms in the conventional cell
Cell: a = 6.207 Å
Ti ×8 at 0.7500 0.7500 0.7500
Tc ×4 at 0.0000 0.0000 0.5000
Pt ×4 at 0.0000 0.0000 0.0000
Volume 59.8 Å³ per formula unit, formation energy -2.93 eV per formula unit


Crystal structures (±0.03 eV per atom)

### MgFe8O14F2
Space group P1 (No. 1), 25 atoms in the conventional cell
Cell: a = 5.522 Å, b = 7.199 Å, c = 7.496 Å, α = 83.13 °, β = 68.57 °, γ = 70.85 °
Mg ×1; neighbours 5 O at 1.96–2.07 Å, 1 F at 2.02 Å
Fe ×1; neighbours 5 O at 1.92–2.08 Å, 1 F at 2.09 Å
Fe ×1; neighbours 5 O at 1.83–1.95 Å, 1 F at 2.14 Å
Fe ×1; neighbours 5 O at 1.91–2.29 Å, 1 F at 2.00 Å
Fe ×1; neighbours 5 O at 1.83–1.91 Å
Fe ×1; neighbours 5 O at 1.80–1.91 Å
Fe ×1; neighbours 5 O at 1.88–2.47 Å, 1 F at 2.05 Å
Fe ×1; neighbours 6 O at 1.79–2.34 Å
Fe ×1; neighbours 5 O at 1.86–2.25 Å, 1 F at 2.11 Å
O ×1; neighbours 3 Fe at 1.89–1.96 Å
O ×1; neighbours 3 Fe at 1.86–1.92 Å
O ×1; neighbours 3 Fe at 1.84–1.98 Å
O ×1; neighbours 3 Fe at 1.84–1.97 Å
O ×1; neighbours 3 Fe at 1.80–2.08 Å
O ×1; neighbours 3 Fe at 1.85–1.93 Å
O ×1; neighbours 3 Fe at 1.83–1.95 Å
O ×1; neighbours 3 Fe at 1.86–2.25 Å, 1 Mg at 1.97 Å
O ×1; neighbours 3 Fe at 1.84–1.98 Å
O ×1; neighbours 3 Fe at 1.86–1.95 Å
O ×1; neighbours 3 Fe at 1.87–2.29 Å, 1 Mg at 2.03 Å
O ×1; neighbours 2 Fe at 1.83–1.87 Å, 1 Mg at 2.07 Å
O ×1; neighbours 3 Fe at 1.79–2.47 Å, 1 Mg at 2.00 Å
O ×1; neighbours 3 Fe at 1.83–2.34 Å, 1 Mg at 1.96 Å
F ×1; neighbours 1 Mg at 2.02 Å, 2 Fe at 2.09–2.11 Å
F ×1; neighbours 3 Fe at 2.00–2.14 Å
Volume 262.0 Å³ per formula unit, formation energy -41.29 eV per formula unit

### Ta3MoS8
Space group Cm (No. 8), 24 atoms in the conventional cell
Cell: a = 24.134 Å, b = 3.273 Å, c = 5.674 Å, β = 94.48 °
Ta ×2; neighbours 6 S at 2.46 Å
Ta ×2; neighbours 6 S at 2.44–2.46 Å
Ta ×2; neighbours 6 S at 2.46 Å
Mo ×2; neighbours 6 S at 2.42 Å
S ×2; neighbours 2 Mo at 2.42 Å, 1 Ta at 2.46 Å
S ×2; neighbours 3 Ta at 2.46 Å
S ×2; neighbours 1 Mo at 2.42 Å, 2 Ta at 2.44 Å
S ×2; neighbours 3 Ta at 2.46 Å
S ×2; neighbours 3 Ta at 2.46 Å
S ×2; neighbours 1 Mo at 2.43 Å, 2 Ta at 2.45 Å
S ×2; neighbours 3 Ta at 2.46 Å
S ×2; neighbours 2 Mo at 2.43 Å, 1 Ta at 2.46 Å
Volume 223.4 Å³ per formula unit, formation energy -13.38 eV per formula unit